Relaxed crystal structure (calculated, ±0.03 eV per atom)

Li9Co5Mn2O16
Space group Cm (No. 8), 64 atoms in the conventional cell
Cell: a = 20.122 Å, b = 2.819 Å, c = 9.593 Å, β = 107.48 °
Li ×2 at 0.5555 0.5000 0.3442; neighbours 6 O at 1.89–2.37 Å
Li ×2 at 0.5628 0.0000 0.7940; neighbours 6 O at 1.88–2.27 Å
Li ×2 at 0.6859 0.0000 0.4508; neighbours 6 O at 1.89–2.21 Å
Li ×2 at 0.6850 0.5000 0.9237; neighbours 6 O at 1.99–2.20 Å
Li ×2 at 0.8155 0.5000 0.5704; neighbours 6 O at 1.94–2.20 Å
Li ×2 at 0.8161 0.0000 0.0595; neighbours 6 O at 2.03–2.18 Å
Li ×2 at 0.9437 0.0000 0.6577; neighbours 6 O at 1.90–2.34 Å
Li ×2 at 0.9391 0.5000 0.2105; neighbours 6 O at 1.85–2.30 Å
Li ×2 at 0.9988 0.5000 0.4950; neighbours 6 O at 2.02–2.08 Å
Mn ×2 at 0.9996 0.0000 0.9992; neighbours 6 O at 1.89–1.92 Å, 2 Mn at 2.82 Å
Mn ×2 at 0.7494 0.5000 0.2501; neighbours 6 O at 1.87–1.94 Å, 2 Mn at 2.82 Å
Co ×2 at 0.6242 0.0000 0.1269; neighbours 6 O at 1.91–1.93 Å
Co ×2 at 0.6236 0.5000 0.6262; neighbours 6 O at 1.83–1.99 Å
Co ×2 at 0.7509 0.0000 0.7507; neighbours 6 O at 1.90–1.93 Å
Co ×2 at 0.8758 0.0000 0.3751; neighbours 6 O at 1.84–2.03 Å
Co ×2 at 0.8754 0.5000 0.8716; neighbours 6 O at 1.90–1.94 Å
O ×2 at 0.5310 0.0000 0.1398; neighbours 1 Co at 1.92 Å, 2 Mn at 1.92 Å, 3 Li at 2.15–2.34 Å
O ×2 at 0.5384 0.5000 0.6583; neighbours 1 Co at 1.83 Å, 5 Li at 1.88–2.08 Å
O ×2 at 0.6564 0.5000 0.2651; neighbours 2 Co at 1.91 Å, 1 Mn at 1.92 Å, 3 Li at 2.21–2.37 Å
O ×2 at 0.6596 0.0000 0.7700; neighbours 3 Co at 1.90–1.95 Å, 3 Li at 1.99–2.03 Å
O ×2 at 0.7770 0.0000 0.3884; neighbours 2 Mn at 1.90 Å, 1 Co at 2.03 Å, 3 Li at 2.09–2.20 Å
O ×2 at 0.7843 0.5000 0.8918; neighbours 3 Co at 1.90–1.93 Å, 3 Li at 2.09–2.11 Å
O ×2 at 0.8999 0.5000 0.5119; neighbours 2 Co at 1.89 Å, 4 Li at 1.94–2.04 Å
O ×2 at 0.9079 0.0000 0.0123; neighbours 1 Mn at 1.89 Å, 2 Co at 1.92 Å, 3 Li at 2.03–2.30 Å
O ×2 at 0.5985 0.0000 0.4876; neighbours 4 Li at 1.89–2.03 Å, 2 Co at 1.90 Å
O ×2 at 0.5929 0.5000 0.9878; neighbours 1 Mn at 1.91 Å, 2 Co at 1.91 Å, 3 Li at 2.12–2.27 Å
O ×2 at 0.7203 0.5000 0.6121; neighbours 3 Co at 1.91–1.99 Å, 3 Li at 2.05–2.07 Å
O ×2 at 0.7167 0.0000 0.1074; neighbours 1 Co at 1.93 Å, 2 Mn at 1.94 Å, 3 Li at 2.18 Å
O ×2 at 0.8437 0.0000 0.7350; neighbours 3 Co at 1.90–1.92 Å, 3 Li at 2.06–2.34 Å
O ×2 at 0.8383 0.5000 0.2266; neighbours 1 Mn at 1.87 Å, 2 Co at 1.98 Å, 3 Li at 2.08 Å
O ×2 at 0.9699 0.5000 0.8591; neighbours 2 Mn at 1.92 Å, 1 Co at 1.94 Å, 3 Li at 2.14–2.32 Å
O ×2 at 0.9612 0.0000 0.3413; neighbours 1 Co at 1.84 Å, 5 Li at 1.85–2.02 Å
Volume 259.5 Å³ per formula unit, formation energy −59.12 eV per formula unit